Crystal structures (computed, machine-learned potential, ±0.05 eV/atom)

### Mg14GaBO16
Space group P4mm (No. 99), 32 atoms in the conventional cell
Cell: a = 8.464 Å, c = 4.156 Å
Mg ×2 at 0.5000 0.0000 0.0058
Mg ×4 at 0.5000 0.7467 0.5073
Mg ×4 at 0.0000 0.7453 0.5058
Mg ×4 at 0.7429 0.7429 0.0056
Ga ×1 at 0.0000 0.0000 0.0058
B ×1 at 0.5000 0.5000 0.9994
O ×4 at 0.7730 0.5000 0.0059
O ×4 at 0.7655 0.0000 0.0058
O ×4 at 0.7486 0.7486 0.5061
O ×1 at 0.5000 0.5000 0.3200
O ×2 at 0.5000 0.0000 0.5060
O ×1 at 0.0000 0.0000 0.5057
Volume 297.7 Å³ per formula unit, formation energy -2.825 eV/atom
Same arrangement of atoms: Mg14YBO16, Mg14BSbO16

### Mo3WTe2Se2S4
Space group P3m1 (No. 156), 12 atoms in the conventional cell
Cell: a = 3.265 Å, c = 34.479 Å
Te ×1 at 0.3333 0.6667 0.7148
Te ×1 at 0.3333 0.6667 0.6046
Mo ×1 at 0.3333 0.6667 0.1041
Mo ×1 at 0.6667 0.3333 0.2787
Mo ×1 at 0.6667 0.3333 0.6598
W ×1 at 0.3333 0.6667 0.4604
Se ×1 at 0.6667 0.3333 0.4118
Se ×1 at 0.6667 0.3333 0.5090
S ×1 at 0.3333 0.6667 0.3229
S ×1 at 0.6667 0.3333 0.0599
S ×1 at 0.6667 0.3333 0.1484
S ×1 at 0.3333 0.6667 0.2344
Volume 318.2 Å³ per formula unit, formation energy -0.647 eV/atom

### Pd2CuAg
Space group I4/mmm (No. 139), 8 atoms in the conventional cell
Cell: a = 3.862 Å, c = 7.707 Å
Cu ×2 at 0.0000 0.0000 0.5000
Ag ×2 at 0.0000 0.0000 0.0000
Pd ×4 at 0.0000 0.5000 0.2500
Volume 57.5 Å³ per formula unit, formation energy -0.050 eV/atom
Same arrangement of atoms: NaCd2Tl, Re2RhPt, LiTcGa2, Li2PtPb

### LiMnF5
Space group Pmmn (No. 59), 14 atoms in the conventional cell, origin choice 2
Cell: a = 6.639 Å, b = 6.862 Å, c = 3.698 Å
Li ×2 at 0.7500 0.2500 0.9719
Mn ×2 at 0.7500 0.7500 0.7480
F ×4 at 0.4828 0.7500 0.7449
F ×2 at 0.2500 0.2500 0.7542
F ×4 at 0.7500 0.4917 0.7447
Volume 84.2 Å³ per formula unit, formation energy -2.591 eV/atom

### K5SmMo4O16
Space group P2/m (No. 10), 26 atoms in the conventional cell
Cell: a = 7.754 Å, b = 6.020 Å, c = 9.527 Å, β = 106.39 °
K ×2 at 0.6514 0.5000 0.2090
K ×2 at 0.0819 0.0000 0.6884
K ×1 at 0.5000 0.0000 0.5000
Sm ×1 at 0.0000 0.5000 0.0000
Mo ×2 at 0.6890 0.0000 0.9064
Mo ×2 at 0.2145 0.5000 0.4058
O ×4 at 0.2241 0.2461 0.9907
O ×4 at 0.7867 0.7346 0.4851
O ×2 at 0.5459 0.0000 0.1619
O ×2 at 0.9825 0.5000 0.7529
O ×2 at 0.4028 0.5000 0.3397
O ×2 at 0.7765 0.0000 0.7587
Volume 426.7 Å³ per formula unit, formation energy -2.371 eV/atom

### Tl3Ca7N2
Space group Cmmm (No. 65), 24 atoms in the conventional cell
Cell: a = 4.882 Å, b = 24.508 Å, c = 4.839 Å
Ca ×4 at 0.5000 0.3994 0.0000
Ca ×4 at 0.0000 0.3021 0.0000
Ca ×2 at 0.5000 0.0000 0.0000
Ca ×4 at 0.5000 0.0994 0.5000
Tl ×2 at 0.0000 0.0000 0.5000
Tl ×4 at 0.0000 0.2066 0.5000
N ×4 at 0.0000 0.3974 0.0000
Volume 289.5 Å³ per formula unit, formation energy -0.705 eV/atom

### Rb2MnCl4O2
Space group P-1 (No. 2), 9 atoms in the conventional cell
Cell: a = 5.604 Å, b = 6.616 Å, c = 6.636 Å, α = 61.89 °, β = 80.51 °, γ = 82.24 °
Rb ×2 at 0.2237 0.1429 0.1616
Mn ×1 at 0.0000 0.5000 0.5000
Cl ×2 at 0.7584 0.3582 0.8521
Cl ×2 at 0.2599 0.1716 0.6395
O ×2 at 0.8431 0.3701 0.4071
Volume 213.6 Å³ per formula unit, formation energy -1.415 eV/atom

### Na4YAlSi2SO12
Space group P1 (No. 1), 126 atoms in the conventional cell
Cell: a = 8.819 Å, b = 8.920 Å, c = 21.872 Å, α = 90.24 °, β = 90.61 °, γ = 119.11 °
Na: neighbours 5 to 9 O at 2.21–3.05 Å
Y: neighbours 6 to 7 O at 2.11–2.66 Å
Al: neighbours 5 to 6 O at 1.73–2.18 Å
Si: neighbours 4 O at 1.60–1.67 Å
S: neighbours 4 O at 1.45–1.50 Å
O: neighbours 0 to 1 S at 1.45–1.50 Å, 0 to 1 Al at 1.73–2.18 Å, 0 to 4 Na at 2.21–3.05 Å, 0 to 1 Si at 1.60–1.67 Å, 0 to 2 Y at 2.11–2.66 Å
Volume 250.5 Å³ per formula unit, formation energy -2.746 eV/atom